# Crystal structures (calculated, ±0.05 eV/atom)

### Na2CaSn2Ge3O12
Space group I4_1/acd (No. 142), 160 atoms in the conventional cell, origin choice 2
Cell: a = 12.366 Å, c = 12.443 Å
Na ×16 at 0.2500 0.3777 0.0000; neighbours 8 O at 2.41–2.55 Å
Ca ×8 at 0.5000 0.2500 0.3750; neighbours 8 O at 2.38–2.51 Å
Sn ×16 at 0.0000 0.0000 0.0000; neighbours 6 O at 2.03–2.05 Å
Ge ×16 at 0.3757 0.5000 0.2500; neighbours 4 O at 1.75–1.77 Å
Ge ×8 at 0.5000 0.7500 0.3750; neighbours 4 O at 1.75 Å
O ×32 at 0.1515 0.5379 0.0501; neighbours 1 Ge at 1.75 Å, 1 Sn at 2.03 Å, 2 Na at 2.41–2.55 Å
O ×32 at 0.4653 0.4476 0.3475; neighbours 1 Ge at 1.77 Å, 1 Sn at 2.05 Å, 1 Na at 2.43 Å, 1 Ca at 2.51 Å
O ×32 at 0.0487 0.8459 0.0334; neighbours 1 Ge at 1.75 Å, 1 Sn at 2.04 Å, 1 Ca at 2.38 Å, 1 Na at 2.55 Å
Volume 237.9 Å³ per formula unit, formation energy -2.241 eV/atom

### CaNiGe2
Space group Cmcm (No. 63), 16 atoms in the conventional cell
Cell: a = 4.175 Å, b = 17.222 Å, c = 4.037 Å
Ca ×4 at 0.5000 0.3911 0.2500; neighbours 10 Ge at 3.12–3.34 Å, 5 Ni at 3.13–3.68 Å, 6 Ca at 4.04–4.26 Å
Ni ×4 at 0.0000 0.3225 0.7500; neighbours 5 Ge at 2.33–2.43 Å, 5 Ca at 3.13–3.68 Å
Ge ×4 at 0.5000 0.2503 0.7500; neighbours 4 Ni at 2.38–2.43 Å, 4 Ca at 3.15–3.21 Å
Ge ×4 at 0.5000 0.0424 0.2500; neighbours 1 Ni at 2.33 Å, 2 Ge at 2.49 Å, 6 Ca at 3.12–3.34 Å
Volume 72.6 Å³ per formula unit, formation energy -0.548 eV/atom

### Ca2Ni3Ge2
Space group Pmma (No. 51), 14 atoms in the conventional cell
Cell: a = 9.033 Å, b = 3.989 Å, c = 6.981 Å
Ca ×2 at 0.7500 0.0000 0.3290; neighbours 6 Ni at 2.78–3.18 Å, 5 Ge at 3.01–3.24 Å, 6 Ca at 3.79–3.99 Å
Ca ×2 at 0.5000 0.5000 0.0000; neighbours 6 Ge at 3.10–3.49 Å, 6 Ni at 3.16–3.20 Å, 6 Ca at 3.79–3.99 Å
Ni ×2 at 0.7500 0.5000 0.6837; neighbours 4 Ge at 2.49–2.60 Å, 4 Ni at 2.56 Å, 4 Ca at 3.16–3.18 Å
Ni ×4 at 0.5731 0.0000 0.6546; neighbours 3 Ge at 2.33–2.36 Å, 3 Ni at 2.53–2.56 Å, 4 Ca at 2.78–3.20 Å
Ge ×2 at 0.7500 0.0000 0.8983; neighbours 4 Ni at 2.33–2.49 Å, 5 Ca at 3.01–3.10 Å
Ge ×2 at 0.5000 0.5000 0.5000; neighbours 6 Ni at 2.36–2.60 Å, 6 Ca at 3.24–3.49 Å
Volume 125.8 Å³ per formula unit, formation energy -0.504 eV/atom

### Ca4Ni4Ge3
Space group Cmcm (No. 63), 44 atoms in the conventional cell
Cell: a = 4.159 Å, b = 10.375 Å, c = 19.773 Å
Ca ×4 at 0.5000 0.2310 0.2500; neighbours 5 Ge at 2.93–3.22 Å, 4 Ni at 3.06 Å, 8 Ca at 3.58–4.16 Å
Ca ×8 at 0.0000 0.4428 0.3496; neighbours 4 Ni at 2.90–3.04 Å, 5 Ge at 3.01–3.37 Å, 8 Ca at 3.58–4.16 Å
Ca ×4 at 0.5000 0.5000 0.5000; neighbours 8 Ni at 2.91–3.26 Å, 6 Ge at 3.40–3.52 Å, 6 Ca at 3.68–4.16 Å
Ni ×8 at 0.0000 0.2727 0.4660; neighbours 3 Ge at 2.40 Å, 3 Ni at 2.48–2.52 Å, 4 Ca at 2.90–3.22 Å
Ni ×8 at 0.0000 0.1559 0.3567; neighbours 3 Ge at 2.44–2.47 Å, 1 Ni at 2.48 Å, 6 Ca at 2.98–3.26 Å
Ge ×4 at 0.0000 0.0319 0.2500; neighbours 2 Ni at 2.47 Å, 7 Ca at 2.93–3.12 Å
Ge ×8 at 0.5000 0.2173 0.4127; neighbours 5 Ni at 2.40–2.44 Å, 7 Ca at 3.11–3.52 Å
Volume 213.3 Å³ per formula unit, formation energy -0.516 eV/atom

### CaNiGe2O6
Space group C2/c (No. 15), 40 atoms in the conventional cell
Cell: a = 10.063 Å, b = 8.886 Å, c = 5.389 Å, β = 105.33 °
Ca ×4 at 0.0000 0.1974 0.7500; neighbours 8 O at 2.35–2.65 Å
Ni ×4 at 0.0000 0.4124 0.2500; neighbours 6 O at 2.06–2.10 Å
Ge ×8 at 0.2152 0.0985 0.2766; neighbours 4 O at 1.71–1.80 Å
O ×8 at 0.3599 0.4709 0.4820; neighbours 2 Ge at 1.78–1.80 Å, 2 Ca at 2.59–2.65 Å
O ×8 at 0.3619 0.2350 0.8394; neighbours 1 Ge at 1.71 Å, 1 Ni at 2.06 Å, 1 Ca at 2.36 Å
O ×8 at 0.3922 0.0899 0.3674; neighbours 1 Ge at 1.72 Å, 2 Ni at 2.06–2.10 Å, 1 Ca at 2.35 Å
Volume 116.2 Å³ per formula unit, formation energy -2.221 eV/atom

### Ca3Ni2Ge3O12
Space group C2/c (No. 15), 160 atoms in the conventional cell
Cell: a = 12.052 Å, b = 17.273 Å, c = 10.496 Å, β = 124.67 °
Ca ×8 at 0.0628 0.6855 0.1261; neighbours 8 O at 2.35–2.47 Å
Ca ×8 at 0.6873 0.5611 0.3731; neighbours 8 O at 2.33–2.56 Å
Ca ×4 at 0.0000 0.6294 0.7500; neighbours 8 O at 2.32–2.50 Å
Ca ×4 at 0.0000 0.8736 0.2500; neighbours 8 O at 2.31–2.56 Å
Ni ×4 at 0.5000 0.5000 0.5000; neighbours 6 O at 1.91–2.09 Å
Ni ×4 at 0.0000 0.5000 0.0000; neighbours 6 O at 1.89–2.06 Å
Ni ×4 at 0.7500 0.2500 0.5000; neighbours 6 O at 1.88–2.05 Å
Ni ×4 at 0.7500 0.7500 0.5000; neighbours 6 O at 1.91–2.08 Å
Ge ×8 at 0.7534 0.3704 0.2563; neighbours 4 O at 1.74–1.78 Å
Ge ×8 at 0.0603 0.8155 0.6195; neighbours 4 O at 1.74–1.78 Å
Ge ×8 at 0.1843 0.4407 0.8708; neighbours 4 O at 1.73–1.77 Å
O ×8 at 0.2941 0.6870 0.1930; neighbours 1 Ge at 1.74 Å, 1 Ni at 2.08 Å, 2 Ca at 2.33–2.46 Å
O ×8 at 0.0806 0.6065 0.5989; neighbours 1 Ge at 1.74 Å, 1 Ni at 2.06 Å, 2 Ca at 2.32–2.41 Å
O ×8 at 0.9124 0.7913 0.0236; neighbours 1 Ge at 1.76 Å, 1 Ni at 1.96 Å, 2 Ca at 2.36–2.43 Å
O ×8 at 0.9947 0.0882 0.3871; neighbours 1 Ge at 1.78 Å, 1 Ni at 1.91 Å, 2 Ca at 2.38–2.45 Å
O ×8 at 0.1074 0.5119 0.9162; neighbours 1 Ge at 1.76 Å, 1 Ni at 1.95 Å, 2 Ca at 2.35–2.50 Å
O ×8 at 0.3606 0.4454 0.2896; neighbours 1 Ge at 1.74 Å, 1 Ni at 2.09 Å, 2 Ca at 2.31–2.48 Å
O ×8 at 0.9376 0.7447 0.5803; neighbours 1 Ge at 1.78 Å, 1 Ni at 1.91 Å, 2 Ca at 2.39–2.49 Å
O ×8 at 0.6418 0.4593 0.4896; neighbours 1 Ge at 1.77 Å, 1 Ni at 1.91 Å, 2 Ca at 2.38–2.56 Å
O ×8 at 0.1373 0.5539 0.1773; neighbours 1 Ge at 1.77 Å, 1 Ni at 1.89 Å, 2 Ca at 2.39–2.46 Å
O ×8 at 0.1847 0.7945 0.3055; neighbours 1 Ge at 1.78 Å, 1 Ni at 1.88 Å, 2 Ca at 2.38–2.47 Å
O ×8 at 0.1399 0.6534 0.3811; neighbours 1 Ge at 1.73 Å, 1 Ni at 2.05 Å, 2 Ca at 2.35–2.46 Å
O ×8 at 0.7654 0.6539 0.5994; neighbours 1 Ge at 1.78 Å, 1 Ni at 1.91 Å, 2 Ca at 2.36–2.56 Å
Volume 224.6 Å³ per formula unit, formation energy -2.247 eV/atom

### Ca2Ge7O16
Space group P-4b2 (No. 117), 50 atoms in the conventional cell
Cell: a = 11.319 Å, c = 4.625 Å
Ca ×4 at 0.8349 0.3349 0.5000; neighbours 8 O at 2.28–2.92 Å
Ge ×8 at 0.5665 0.3125 0.9906; neighbours 4 O at 1.75–1.78 Å
Ge ×4 at 0.6332 0.1332 0.5000; neighbours 6 O at 1.86–1.91 Å
Ge ×2 at 0.5000 0.0000 0.0000; neighbours 4 O at 1.75 Å
O ×8 at 0.6403 0.4322 0.1612; neighbours 2 Ge at 1.76–1.78 Å, 1 Ca at 2.92 Å
O ×8 at 0.5278 0.2191 0.2755; neighbours 2 Ge at 1.75–1.86 Å, 1 Ca at 2.49 Å
O ×8 at 0.5011 0.1166 0.7520; neighbours 2 Ge at 1.75–1.91 Å, 1 Ca at 2.28 Å
O ×8 at 0.6695 0.2652 0.7313; neighbours 2 Ge at 1.76–1.88 Å, 1 Ca at 2.30 Å
Volume 296.3 Å³ per formula unit, formation energy -2.285 eV/atom

### Ca2GeO4
Space group Pnma (No. 62), 28 atoms in the conventional cell
Cell: a = 11.366 Å, b = 6.762 Å, c = 5.222 Å
Ca ×4 at 0.2795 0.7500 0.5077; neighbours 6 O at 2.29–2.45 Å
Ca ×4 at 0.5000 0.5000 0.0000; neighbours 6 O at 2.32–2.40 Å
Ge ×4 at 0.9040 0.2500 0.9305; neighbours 4 O at 1.74–1.78 Å
O ×4 at 0.4541 0.7500 0.2879; neighbours 1 Ge at 1.78 Å, 3 Ca at 2.29–2.32 Å
O ×8 at 0.6634 0.5440 0.2842; neighbours 1 Ge at 1.76 Å, 3 Ca at 2.36–2.45 Å
O ×4 at 0.4071 0.2500 0.2368; neighbours 1 Ge at 1.74 Å, 3 Ca at 2.35–2.43 Å
Volume 100.3 Å³ per formula unit, formation energy -2.932 eV/atom